## Crystal structures (computed, ±1.2 kcal/mol per atom)

### Li5V3P8O29
Space group P1 (No. 1), 90 atoms in the conventional cell
Cell: a = 9.556 Å, b = 9.566 Å, c = 13.917 Å, α = 89.05 °, β = 89.58 °, γ = 60.04 °
Li: neighbours 3 to 5 O at 1.85–2.29 Å
V: neighbours 6 O at 1.72–2.03 Å
P: neighbours 4 O at 1.46–1.64 Å
O: neighbours 1 to 2 P at 1.46–1.64 Å, 0 to 2 Li at 1.85–2.29 Å, 0 to 1 V at 1.72–2.03 Å
Volume 551.0 Å³ per formula unit, formation energy -2568 kcal/mol

### Sr2Mg17
Space group P6_3/mmc (No. 194), 38 atoms in the conventional cell
Cell: a = 10.476 Å, c = 10.241 Å
Sr ×2 at 0.3333 0.6667 0.7500; neighbours 20 Mg at 3.61–3.96 Å
Sr ×2 at 0.0000 0.0000 0.2500; neighbours 18 Mg at 3.67–4.08 Å
Mg ×12 at 0.3303 0.1651 0.0205; neighbours 9 Mg at 3.03–3.30 Å, 3 Sr at 3.81–4.08 Å
Mg ×4 at 0.6667 0.3333 0.6025; neighbours 13 Mg at 3.02–3.46 Å, 1 Sr at 3.61 Å
Mg ×6 at 0.0000 0.5000 0.5000; neighbours 10 Mg at 3.03–3.20 Å, 2 Sr at 3.96 Å
Mg ×12 at 0.9615 0.6323 0.7500; neighbours 10 Mg at 3.03–3.46 Å, 2 Sr at 3.67–3.73 Å
Volume 486.7 Å³ per formula unit, formation energy -23 kcal/mol

### ErRuB2
Space group Pnma (No. 62), 16 atoms in the conventional cell
Cell: a = 5.835 Å, b = 5.254 Å, c = 6.288 Å
Er ×4 at 0.5113 0.7500 0.6640; neighbours 8 B at 2.58–2.93 Å, 7 Ru at 2.91–3.41 Å, 4 Er at 3.11–3.34 Å
B ×8 at 0.8667 0.5829 0.4630; neighbours 2 B at 1.76–1.84 Å, 3 Ru at 2.24 Å, 4 Er at 2.58–2.93 Å
Ru ×4 at 0.6822 0.7500 0.1833; neighbours 6 B at 2.24 Å, 7 Er at 2.91–3.41 Å, 2 Ru at 3.04 Å
Volume 48.2 Å³ per formula unit, formation energy -60 kcal/mol

### MgV4O5F7
Space group P1 (No. 1), 17 atoms in the conventional cell
Cell: a = 5.047 Å, b = 5.347 Å, c = 8.827 Å, α = 73.51 °, β = 89.96 °, γ = 62.47 °
Mg ×1 at 0.6946 0.6189 0.8975; neighbours 3 F at 1.95–2.12 Å, 3 O at 1.96–2.22 Å
V ×1 at 0.7068 0.5302 0.2634; neighbours 3 O at 1.62–2.27 Å, 3 F at 1.92–1.96 Å
V ×1 at 0.4842 0.9999 0.5036; neighbours 3 O at 1.86–2.01 Å, 3 F at 1.91–1.97 Å
V ×1 at 0.2803 0.5035 0.7215; neighbours 2 O at 1.62–1.86 Å, 4 F at 1.92–2.29 Å
V ×1 at 0.0394 0.9912 0.0240; neighbours 2 O at 1.65–1.82 Å, 4 F at 1.92–2.15 Å
O ×1 at 0.9696 0.2395 0.1150; neighbours 2 V at 1.65–2.27 Å, 1 Mg at 2.22 Å
O ×1 at 0.5279 0.7367 0.3718; neighbours 2 V at 1.62–2.01 Å
O ×1 at 0.4464 0.7497 0.0595; neighbours 2 V at 1.82–1.93 Å, 1 Mg at 1.96 Å
O ×1 at 0.4348 0.7666 0.6908; neighbours 2 V at 1.86 Å, 1 Mg at 1.97 Å
O ×1 at 0.4536 0.2827 0.6195; neighbours 2 V at 1.62–2.00 Å
F ×1 at 0.9216 0.7820 0.5678; neighbours 2 V at 1.92–1.95 Å
F ×1 at 0.9559 0.7178 0.1820; neighbours 2 V at 1.92–1.96 Å
F ×1 at 0.5573 0.2496 0.3152; neighbours 2 V at 1.92–1.97 Å
F ×1 at 0.5732 0.2810 0.9197; neighbours 2 V at 1.96–2.15 Å, 1 Mg at 2.12 Å
F ×1 at 0.9819 0.7704 0.8749; neighbours 1 Mg at 1.95 Å, 2 V at 2.10–2.29 Å
F ×1 at 0.0482 0.2937 0.8250; neighbours 2 V at 2.02 Å, 1 Mg at 2.09 Å
F ×1 at 0.0617 0.2366 0.4224; neighbours 2 V at 1.91–1.95 Å
Volume 200.1 Å³ per formula unit, formation energy -1134 kcal/mol

## Crystal structures (±3 kJ/mol per atom)

### K4EuP2Se8
Space group Ibam (No. 72), 60 atoms in the conventional cell
Cell: a = 9.073 Å, b = 18.875 Å, c = 10.149 Å
K ×8 at 0.1178 0.5824 0.0000; neighbours 8 Se at 3.20–3.58 Å
K ×8 at 0.5000 0.7428 0.2500; neighbours 10 Se at 3.40–4.21 Å
Eu ×4 at 0.5000 0.5000 0.2500; neighbours 8 Se at 3.20–3.23 Å
P ×8 at 0.2951 0.6292 0.5000; neighbours 4 Se at 2.19–2.21 Å
Se ×16 at 0.1985 0.5779 0.3264; neighbours 1 P at 2.19 Å, 1 Eu at 3.20 Å, 5 K at 3.37–4.21 Å
Se ×8 at 0.4670 0.6049 0.0000; neighbours 1 P at 2.21 Å, 3 K at 3.20–3.65 Å, 2 Eu at 3.23 Å
Se ×8 at 0.2520 0.7572 0.0000; neighbours 1 P at 2.19 Å, 5 K at 3.40–3.52 Å
Volume 434.5 Å³ per formula unit, formation energy −1582 kJ/mol

### AgFeO2
Space group R-3m (No. 166), 12 atoms in the conventional cell
Cell: a = 3.021 Å, c = 18.525 Å
Fe ×3 at 0.3333 0.6667 0.1667; neighbours 6 O at 2.02 Å
Ag ×3 at 0.0000 0.0000 0.0000; neighbours 2 O at 2.07 Å
O ×6 at 0.6667 0.3333 0.2217; neighbours 3 Fe at 2.02 Å, 1 Ag at 2.07 Å
Volume 48.8 Å³ per formula unit, formation energy −446 kJ/mol

### SrCeEuNbO6
Space group F-43m (No. 216), 40 atoms in the conventional cell
Cell: a = 8.501 Å
Sr ×4 at 0.7500 0.7500 0.7500; neighbours 12 O at 3.01 Å
Ce ×4 at 0.5000 0.0000 0.0000; neighbours 6 O at 2.28 Å
Eu ×4 at 0.7500 0.7500 0.2500; neighbours 12 O at 3.01 Å
Nb ×4 at 0.0000 0.0000 0.0000; neighbours 6 O at 1.97 Å
O ×24 at 0.7680 0.0000 0.0000; neighbours 1 Nb at 1.97 Å, 1 Ce at 2.28 Å, 2 Sr at 3.01 Å, 2 Eu at 3.01 Å
Volume 153.6 Å³ per formula unit, formation energy −3092 kJ/mol